# Crystal structure (calculated, machine-learned potential, ±0.7 kcal/mol per atom)

### Ba5Ho2Al2ZrO13
Space group P6_3/mmc (No. 194), 46 atoms in the conventional cell
Cell: a = 5.943 Å, c = 24.957 Å
Ba ×4 at 0.6667 0.3333 0.0413; neighbours 12 O at 2.88–3.36 Å
Ba ×4 at 0.0000 0.0000 0.6370; neighbours 9 O at 2.74–3.02 Å
Ba ×2 at 0.6667 0.3333 0.7500; neighbours 9 O at 2.89–3.43 Å
Ho ×4 at 0.6667 0.3333 0.6038; neighbours 6 O at 2.22–2.23 Å
Zr ×2 at 0.0000 0.0000 0.5000; neighbours 6 O at 2.08 Å
Al ×4 at 0.6667 0.3333 0.1812; neighbours 4 O at 1.72–1.76 Å
O ×12 at 0.0105 0.5053 0.6584; neighbours 1 Al at 1.76 Å, 1 Ho at 2.23 Å, 4 Ba at 2.89–3.36 Å
O ×12 at 0.3247 0.1624 0.5499; neighbours 1 Zr at 2.08 Å, 1 Ho at 2.22 Å, 4 Ba at 2.74–2.98 Å
O ×2 at 0.6667 0.3333 0.2500; neighbours 2 Al at 1.72 Å, 3 Ba at 3.43 Å
Volume 381.6 Å³ per formula unit, formation energy -1854 kcal/mol
Same arrangement of atoms: Ba5Y2Al2ZrO13, Ba5Lu2Al2ZrO13, Ba5Gd2Al2ZrO13, Ba5Tm2Al2ZrO13


# Crystal structures (±0.05 eV/atom)

### Ba5Lu2Al2ZrO13
Space group P6_3/mmc (No. 194), 46 atoms in the conventional cell
Cell: a = 5.905 Å, c = 24.737 Å
Ba ×4 at 0.6667 0.3333 0.0420; neighbours 12 O at 2.87–3.31 Å
Ba ×4 at 0.0000 0.0000 0.6375; neighbours 9 O at 2.73–2.99 Å
Ba ×2 at 0.6667 0.3333 0.7500; neighbours 9 O at 2.88–3.41 Å
Lu ×4 at 0.6667 0.3333 0.6034; neighbours 6 O at 2.18–2.20 Å
Zr ×2 at 0.0000 0.0000 0.5000; neighbours 6 O at 2.08 Å
Al ×4 at 0.6667 0.3333 0.1805; neighbours 4 O at 1.72–1.76 Å
O ×12 at 0.0084 0.5042 0.6576; neighbours 1 Al at 1.76 Å, 1 Lu at 2.20 Å, 4 Ba at 2.88–3.31 Å
O ×12 at 0.3266 0.1633 0.5504; neighbours 1 Zr at 2.08 Å, 1 Lu at 2.18 Å, 4 Ba at 2.73–2.96 Å
O ×2 at 0.6667 0.3333 0.2500; neighbours 2 Al at 1.72 Å, 3 Ba at 3.41 Å
Volume 373.4 Å³ per formula unit, formation energy -3.515 eV/atom
Same arrangement of atoms: Ba5Gd2Al2ZrO13, Ba5Tm2Al2ZrO13, Ba5Y2Al2ZrO13, Ba5Ho2Al2ZrO13

### BaMg14Al
Space group Amm2 (No. 38), 32 atoms in the conventional cell
Cell: a = 10.408 Å, b = 6.462 Å, c = 11.654 Å
Ba ×2 at 0.5000 0.0000 0.6866; neighbours 2 Al at 3.27 Å, 14 Mg at 3.31–4.32 Å
Mg ×2 at 0.0000 0.5000 0.6665; neighbours 12 Mg at 3.15–3.37 Å
Mg ×2 at 0.0000 0.0000 0.6657; neighbours 12 Mg at 3.14–3.36 Å
Mg ×4 at 0.5000 0.7476 0.4352; neighbours 1 Al at 2.93 Å, 8 Mg at 3.16–3.41 Å, 2 Ba at 3.31–3.35 Å
Mg ×4 at 0.0000 0.7593 0.4152; neighbours 12 Mg at 3.07–3.39 Å
Mg ×8 at 0.2412 0.7474 0.5776; neighbours 10 Mg at 3.15–3.45 Å, 1 Al at 3.23 Å, 1 Ba at 3.40 Å
Mg ×4 at 0.2701 0.0000 0.3223; neighbours 1 Al at 3.16 Å, 11 Mg at 3.18–3.41 Å, 2 Ba at 4.32 Å
Mg ×4 at 0.2316 0.5000 0.3387; neighbours 11 Mg at 3.07–3.45 Å, 1 Ba at 3.31 Å
Al ×2 at 0.5000 0.5000 0.6457; neighbours 8 Mg at 2.93–3.23 Å, 2 Ba at 3.27 Å
Volume 391.9 Å³ per formula unit, formation energy 0.058 eV/atom

### BaMg6AlO8
Space group P4mm (No. 99), 16 atoms in the conventional cell
Cell: a = 4.062 Å, c = 11.429 Å
Ba ×1 at 0.0000 0.0000 0.0421; neighbours 5 O at 2.60–3.12 Å
Mg ×1 at 0.5000 0.5000 0.5186; neighbours 6 O at 2.03–2.39 Å
Mg ×1 at 0.0000 0.0000 0.5261; neighbours 6 O at 1.96–2.41 Å
Mg ×2 at 0.5000 0.0000 0.3359; neighbours 5 O at 2.03–2.09 Å
Mg ×2 at 0.5000 0.0000 0.7190; neighbours 6 O at 2.03–2.29 Å
Al ×1 at 0.5000 0.5000 0.8916; neighbours 5 O at 1.87–2.03 Å
O ×1 at 0.5000 0.5000 0.3338; neighbours 5 Mg at 2.03–2.11 Å
O ×1 at 0.5000 0.5000 0.7280; neighbours 1 Al at 1.87 Å, 5 Mg at 2.03–2.39 Å
O ×1 at 0.0000 0.0000 0.3155; neighbours 5 Mg at 2.04–2.41 Å, 1 Ba at 3.12 Å
O ×1 at 0.0000 0.0000 0.6973; neighbours 5 Mg at 1.96–2.05 Å
O ×2 at 0.5000 0.0000 0.9001; neighbours 2 Al at 2.03 Å, 1 Mg at 2.07 Å, 2 Ba at 2.60 Å
O ×2 at 0.5000 0.0000 0.5184; neighbours 6 Mg at 2.03–2.29 Å
Volume 188.6 Å³ per formula unit, formation energy -2.887 eV/atom
Same arrangement of atoms: BaMg6SnO8

### BaMg6AlO8
Space group Pm (No. 6), 16 atoms in the conventional cell
Cell: a = 5.875 Å, b = 3.990 Å, c = 10.391 Å, β = 93.10 °
Ba ×1 at 0.1148 0.5000 0.4911; neighbours 5 O at 2.44–3.61 Å
Mg ×1 at 0.4094 0.0000 0.0280; neighbours 5 O at 1.96–2.01 Å
Mg ×1 at 0.6111 0.0000 0.3938; neighbours 4 O at 1.95–2.07 Å
Mg ×1 at 0.8924 0.0000 0.8514; neighbours 4 O at 1.97–2.04 Å
Mg ×1 at 0.9242 0.0000 0.2024; neighbours 5 O at 1.97–2.07 Å
Mg ×1 at 0.5531 0.5000 0.8590; neighbours 4 O at 2.00–2.10 Å
Mg ×1 at 0.5751 0.5000 0.2059; neighbours 5 O at 2.00–2.14 Å
Al ×1 at 0.0628 0.5000 0.0248; neighbours 5 O at 1.76–2.00 Å
O ×1 at 0.9020 0.5000 0.8731; neighbours 1 Al at 1.79 Å, 3 Mg at 2.01–2.05 Å
O ×1 at 0.9192 0.5000 0.1694; neighbours 1 Al at 1.76 Å, 3 Mg at 2.02–2.08 Å, 1 Ba at 3.48 Å
O ×1 at 0.5581 0.0000 0.8621; neighbours 4 Mg at 1.97–2.00 Å
O ×1 at 0.5756 0.0000 0.1972; neighbours 5 Mg at 1.96–2.05 Å
O ×1 at 0.0699 0.0000 0.0251; neighbours 3 Mg at 1.99–2.07 Å, 2 Al at 2.00 Å
O ×1 at 0.9432 0.0000 0.3923; neighbours 2 Mg at 1.95–1.97 Å, 2 Ba at 2.44 Å
O ×1 at 0.3740 0.5000 0.0282; neighbours 1 Al at 1.83 Å, 4 Mg at 2.01–2.14 Å
O ×1 at 0.5150 0.5000 0.3963; neighbours 3 Mg at 2.03–2.07 Å, 2 Ba at 2.60–3.61 Å
Volume 243.2 Å³ per formula unit, formation energy -2.819 eV/atom